Relaxed crystal structures (computed, ±1.2 kcal/mol per atom)

AsN2Se2SF6
Space group P2_1/c (No. 14), 96 atoms in the conventional cell
Cell: a = 9.643 Å, b = 15.800 Å, c = 13.159 Å, β = 128.47 °
As ×4 at 0.6157 0.1564 0.8695; neighbours 6 F at 1.71–1.75 Å
As ×4 at 0.0728 0.5679 0.7969; neighbours 6 F at 1.71–1.76 Å
Se ×4 at 0.8300 0.8140 0.4587; neighbours 1 N at 1.78 Å, 1 Se at 2.37 Å
Se ×4 at 0.3423 0.1972 0.4696; neighbours 1 N at 1.79 Å, 1 Se at 2.37 Å
Se ×4 at 0.2254 0.1184 0.1080; neighbours 1 N at 1.78 Å, 1 Se at 2.36 Å
Se ×4 at 0.6096 0.8907 0.9687; neighbours 1 N at 1.78 Å, 1 Se at 2.36 Å
S ×4 at 0.6020 0.0980 0.3098; neighbours 2 N at 1.55 Å
S ×4 at 0.0350 0.8184 0.7372; neighbours 2 N at 1.55 Å
N ×4 at 0.4037 0.5970 0.3109; neighbours 1 S at 1.55 Å, 1 Se at 1.78 Å
N ×4 at 0.8469 0.6906 0.1984; neighbours 1 S at 1.56 Å, 1 Se at 1.79 Å
N ×4 at 0.4160 0.3914 0.7742; neighbours 1 S at 1.56 Å, 1 Se at 1.78 Å
N ×4 at 0.9656 0.3220 0.8810; neighbours 1 S at 1.55 Å, 1 Se at 1.78 Å
F ×4 at 0.8776 0.9806 0.2413; neighbours 1 As at 1.72 Å
F ×4 at 0.4423 0.9302 0.2281; neighbours 1 As at 1.71 Å
F ×4 at 0.0499 0.1380 0.8360; neighbours 1 As at 1.76 Å
F ×4 at 0.0905 0.5010 0.7025; neighbours 1 As at 1.72 Å
F ×4 at 0.1708 0.6518 0.5760; neighbours 1 As at 1.71 Å
F ×4 at 0.7374 0.1194 0.6510; neighbours 1 As at 1.71 Å
F ×4 at 0.9528 0.1370 0.6145; neighbours 1 As at 1.72 Å
F ×4 at 0.3343 0.7555 0.0370; neighbours 1 As at 1.72 Å
F ×4 at 0.3988 0.1640 0.8135; neighbours 1 As at 1.74 Å
F ×4 at 0.4448 0.7211 0.7603; neighbours 1 As at 1.75 Å
F ×4 at 0.8101 0.9985 0.5746; neighbours 1 As at 1.72 Å
F ×4 at 0.6654 0.4078 0.4939; neighbours 1 As at 1.72 Å
Volume 196.2 Å³ per formula unit, formation energy -318 kcal/mol

Li2CuP4O12
Space group C2/c (No. 15), 76 atoms in the conventional cell
Cell: a = 9.018 Å, b = 13.593 Å, c = 7.347 Å, β = 93.67 °
Li ×8 at 0.8352 0.3423 0.8098; neighbours 4 O at 2.01–2.15 Å
Cu ×4 at 0.0000 0.1294 0.2500; neighbours 4 O at 1.93–1.97 Å
P ×8 at 0.1059 0.3308 0.1120; neighbours 4 O at 1.48–1.59 Å
P ×8 at 0.3521 0.5781 0.8187; neighbours 4 O at 1.48–1.59 Å
O ×4 at 0.0000 0.8751 0.2500; neighbours 2 P at 1.59 Å
O ×8 at 0.3661 0.5309 0.3322; neighbours 1 P at 1.49 Å, 1 Cu at 1.93 Å
O ×8 at 0.6925 0.6336 0.5206; neighbours 1 P at 1.48 Å, 1 Li at 2.10 Å
O ×8 at 0.7553 0.6003 0.8570; neighbours 2 P at 1.57–1.59 Å
O ×8 at 0.8557 0.7714 0.8216; neighbours 1 P at 1.51 Å, 1 Cu at 1.97 Å, 1 Li at 2.15 Å
O ×8 at 0.9562 0.3436 0.5772; neighbours 1 P at 1.48 Å, 2 Li at 2.01–2.09 Å
O ×4 at 0.0000 0.6196 0.7500; neighbours 2 P at 1.59 Å
Volume 224.7 Å³ per formula unit, formation energy -1028 kcal/mol

CsCa2Nb3O10
Space group P1 (No. 1), 128 atoms in the conventional cell
Cell: a = 7.714 Å, b = 7.727 Å, c = 30.024 Å, α = 90.00 °, β = 90.00 °, γ = 90.00 °
Cs: neighbours 11 to 12 O at 3.01–4.05 Å
Ca: neighbours 8 to 11 O at 2.32–3.04 Å
Nb: neighbours 6 O at 1.75–2.42 Å
O: neighbours 1 to 2 Nb at 1.75–2.42 Å, 0 to 4 Cs at 3.01–4.05 Å, 0 to 3 Ca at 2.32–3.04 Å
Volume 223.7 Å³ per formula unit, formation energy -1132 kcal/mol

Sr3SbP
Space group Pm (No. 6), 5 atoms in the conventional cell
Cell: a = 5.716 Å, b = 5.679 Å, c = 5.782 Å, β = 91.26 °
Sr ×1 at 0.5386 0.5000 0.9984; neighbours 2 P at 2.84–2.96 Å, 8 Sr at 3.74–4.30 Å, 2 Sb at 3.76 Å
Sr ×1 at 0.4959 0.0000 0.4582; neighbours 2 P at 2.85 Å, 2 Sb at 3.54–3.73 Å, 8 Sr at 3.90–4.22 Å
Sr ×1 at 0.0009 0.5000 0.4661; neighbours 2 P at 2.85–2.89 Å, 2 Sb at 3.65 Å, 8 Sr at 3.74–4.30 Å
Sb ×1 at 0.9664 0.0000 0.0699; neighbours 6 Sr at 3.54–3.76 Å
P ×1 at 0.4982 0.5000 0.5074; neighbours 6 Sr at 2.84–2.96 Å
Volume 187.6 Å³ per formula unit, formation energy -123 kcal/mol

SrPm3
Space group P6_3/mmc (No. 194), 8 atoms in the conventional cell
Cell: a = 7.543 Å, c = 5.980 Å
Sr ×2 at 0.6667 0.3333 0.2500; neighbours 12 Pm at 3.76–3.77 Å
Pm ×6 at 0.3186 0.1593 0.7500; neighbours 8 Pm at 3.60–3.94 Å, 4 Sr at 3.76–3.77 Å
Volume 147.3 Å³ per formula unit, formation energy 18 kcal/mol

CuI
Space group R-3m (No. 166), 12 atoms in the conventional cell
Cell: a = 4.255 Å, c = 21.763 Å
Cu ×6 at 0.3333 0.6667 0.7800; neighbours 4 I at 2.47–2.72 Å
I ×3 at 0.0000 0.0000 0.0000; neighbours 2 Cu at 2.47 Å
I ×3 at 0.6667 0.3333 0.8333; neighbours 6 Cu at 2.72 Å
Volume 56.9 Å³ per formula unit, formation energy -3 kcal/mol


Relaxed crystal structures (±0.05 eV per atom)

### F2
Space group C2/m (No. 12), 8 atoms in the conventional cell
Cell: a = 5.492 Å, b = 3.132 Å, c = 7.423 Å, β = 106.52 °
F ×4 at 0.0049 0.5000 0.9060
F ×4 at 0.5762 0.5000 0.5942
Volume 30.6 Å³ per formula unit, formation energy -0.08 eV per formula unit

### MnFe2O3
Space group Cmmm (No. 65), 24 atoms in the conventional cell
Cell: a = 4.392 Å, b = 12.755 Å, c = 4.376 Å
Mn ×4 at 0.5000 0.3325 0.0000; neighbours 6 O at 2.14–2.20 Å
Fe ×4 at 0.0000 0.3352 0.5000; neighbours 6 O at 2.10–2.20 Å
Fe ×2 at 0.5000 0.0000 0.0000; neighbours 6 O at 2.06–2.20 Å
Fe ×2 at 0.0000 0.0000 0.5000; neighbours 6 O at 2.18–2.20 Å
O ×4 at 0.5000 0.3290 0.5000; neighbours 4 Fe at 2.10–2.20 Å, 2 Mn at 2.19 Å
O ×4 at 0.0000 0.3388 0.0000; neighbours 3 Fe at 2.06–2.19 Å, 3 Mn at 2.19 Å
O ×2 at 0.0000 0.0000 0.0000; neighbours 2 Mn at 2.14 Å, 4 Fe at 2.19 Å
O ×2 at 0.0000 0.5000 0.5000; neighbours 6 Fe at 2.10–2.20 Å
Volume 61.3 Å³ per formula unit, formation energy -9.52 eV per formula unit

### PbMoP2O8
Space group C2/c (No. 15), 96 atoms in the conventional cell
Cell: a = 14.045 Å, b = 14.127 Å, c = 6.552 Å, β = 102.23 °
Mo ×8 at 0.6331 0.6420 0.8137; neighbours 6 O at 1.83–2.07 Å
P ×8 at 0.8872 0.0961 0.1964; neighbours 4 O at 1.51–1.58 Å
P ×8 at 0.6265 0.8657 0.9629; neighbours 4 O at 1.53–1.54 Å
Pb ×8 at 0.3739 0.1155 0.5425; neighbours 6 O at 2.36–2.77 Å
O ×8 at 0.1607 0.9997 0.8337; neighbours 1 P at 1.51 Å, 1 Mo at 2.05 Å
O ×4 at 0.5000 0.3704 0.2500; neighbours 2 Mo at 1.83 Å
O ×8 at 0.6365 0.6558 0.5002; neighbours 1 P at 1.52 Å, 1 Mo at 2.07 Å
O ×8 at 0.6276 0.9564 0.8365; neighbours 1 P at 1.53 Å, 2 Pb at 2.39–2.68 Å
O ×8 at 0.3616 0.6513 0.3741; neighbours 1 P at 1.51 Å, 1 Mo at 2.04 Å
O ×8 at 0.2804 0.8509 0.3670; neighbours 1 P at 1.54 Å, 1 Mo at 2.03 Å, 1 Pb at 2.77 Å
O ×4 at 0.5000 0.5735 0.2500; neighbours 2 P at 1.58 Å
O ×8 at 0.3815 0.7847 0.6976; neighbours 1 P at 1.54 Å, 1 Mo at 2.03 Å, 1 Pb at 2.68 Å
O ×8 at 0.4563 0.1336 0.9172; neighbours 1 P at 1.53 Å, 2 Pb at 2.36–2.50 Å
Volume 158.8 Å³ per formula unit, formation energy -26.47 eV per formula unit

### BaIn2Sb4
Space group Pnma (No. 62), 28 atoms in the conventional cell
Cell: a = 10.195 Å, b = 4.488 Å, c = 19.389 Å
Ba ×4 at 0.7500 0.7500 0.0461; neighbours 9 Sb at 3.51–3.76 Å, 5 In at 4.28–4.43 Å, 2 Ba at 4.49 Å
In ×4 at 0.6505 0.7500 0.3655; neighbours 4 Sb at 2.77–2.82 Å, 3 Ba at 4.28–4.43 Å
In ×4 at 0.6214 0.7500 0.7296; neighbours 4 Sb at 2.84–2.90 Å, 2 Ba at 4.41 Å
Sb ×4 at 0.5003 0.7500 0.5961; neighbours 3 In at 2.82–2.87 Å, 3 Ba at 3.53–3.76 Å
Sb ×4 at 0.8985 0.7500 0.4300; neighbours 1 In at 2.82 Å, 2 Sb at 2.94 Å, 3 Ba at 3.52–3.61 Å
Sb ×4 at 0.9753 0.7500 0.6421; neighbours 1 In at 2.90 Å, 2 Sb at 2.94 Å, 2 Ba at 3.71 Å
Sb ×4 at 0.7079 0.7500 0.2258; neighbours 3 In at 2.77–2.84 Å, 1 Ba at 3.51 Å
Volume 221.8 Å³ per formula unit, formation energy -3.24 eV per formula unit

### Zn3Co2Si4O14
Space group C2/c (No. 15), 92 atoms in the conventional cell
Cell: a = 16.593 Å, b = 7.468 Å, c = 9.689 Å, β = 123.66 °
Zn ×8 at 0.6669 0.4011 0.3857; neighbours 5 O at 1.99–2.25 Å
Zn ×4 at 0.5000 0.8899 0.7500; neighbours 4 O at 1.99–2.02 Å
Co ×4 at 0.5000 0.2944 0.7500; neighbours 6 O at 1.82–2.27 Å
Co ×4 at 0.5000 0.5000 0.5000; neighbours 6 O at 1.79–2.24 Å
Si ×8 at 0.3163 0.2303 0.7943; neighbours 4 O at 1.61–1.62 Å
Si ×8 at 0.8823 0.6375 0.3994; neighbours 4 O at 1.60–1.64 Å
O ×8 at 0.5663 0.2641 0.1698; neighbours 1 Si at 1.64 Å, 2 Zn at 2.02–2.08 Å, 1 Co at 2.24 Å
O ×8 at 0.4310 0.5404 0.0879; neighbours 2 Co at 1.79–1.82 Å, 1 Zn at 2.06 Å
O ×8 at 0.5463 0.9049 0.4065; neighbours 1 Si at 1.60 Å, 1 Co at 1.95 Å, 1 Zn at 1.99 Å
O ×8 at 0.6096 0.6188 0.1932; neighbours 1 Si at 1.62 Å, 2 Co at 1.96–2.27 Å, 1 Zn at 2.25 Å
O ×8 at 0.2864 0.7740 0.8763; neighbours 2 Si at 1.62 Å
O ×8 at 0.6507 0.9670 0.2250; neighbours 2 Si at 1.62 Å
O ×8 at 0.1994 0.7153 0.5568; neighbours 1 Si at 1.61 Å, 2 Zn at 1.99–2.15 Å
Volume 249.8 Å³ per formula unit, formation energy -53.19 eV per formula unit

### K2AgMoF6
Space group Fm-3m (No. 225), 40 atoms in the conventional cell
Cell: a = 8.761 Å
K ×8 at 0.7500 0.2500 0.7500; neighbours 12 F at 3.10 Å
Ag ×4 at 0.0000 0.0000 0.5000; neighbours 6 F at 2.35 Å
Mo ×4 at 0.0000 0.0000 0.0000; neighbours 6 F at 2.03 Å
F ×24 at 0.0000 0.0000 0.2318; neighbours 1 Mo at 2.03 Å, 1 Ag at 2.35 Å, 4 K at 3.10 Å
Volume 168.1 Å³ per formula unit, formation energy -24.17 eV per formula unit
Same arrangement of atoms: Eu2CrSbO6, K2NaAlCl6, K2AgYF6, Cs2NaTbF6

### CaMg6MnO8
Space group P4/mmm (No. 123), 16 atoms in the conventional cell
Cell: a = 4.334 Å, c = 8.609 Å
Ca ×1 at 0.5000 0.5000 0.0000; neighbours 6 O at 2.17–2.22 Å
Mg ×1 at 0.0000 0.0000 0.0000; neighbours 6 O at 2.16 Å
Mg ×1 at 0.0000 0.0000 0.5000; neighbours 6 O at 2.14–2.17 Å
Mg ×4 at 0.5000 0.0000 0.2546; neighbours 6 O at 2.11–2.19 Å
Mn ×1 at 0.5000 0.5000 0.5000; neighbours 6 O at 2.08–2.17 Å
O ×2 at 0.5000 0.5000 0.2581; neighbours 1 Mn at 2.08 Å, 4 Mg at 2.17 Å, 1 Ca at 2.22 Å
O ×2 at 0.0000 0.0000 0.2512; neighbours 6 Mg at 2.14–2.17 Å
O ×2 at 0.5000 0.0000 0.0000; neighbours 2 Ca at 2.17 Å, 4 Mg at 2.17–2.19 Å
O ×2 at 0.5000 0.0000 0.5000; neighbours 4 Mg at 2.11–2.17 Å, 2 Mn at 2.17 Å
Volume 161.7 Å³ per formula unit, formation energy -46.66 eV per formula unit
Same arrangement of atoms: SrMg6CrO8, SrMg6HfO8, Mg6CrTiO8, Mg6ZnCrO8

### Cu3HgScSe4
Space group P-43m (No. 215), 9 atoms in the conventional cell
Cell: a = 5.853 Å
Sc ×1 at 0.0000 0.0000 0.0000; neighbours 4 Se at 2.48 Å
Cu ×3 at 0.0000 0.5000 0.0000; neighbours 4 Se at 2.52 Å
Hg ×1 at 0.5000 0.5000 0.5000; neighbours 4 Se at 2.59 Å
Se ×4 at 0.2446 0.2446 0.2446; neighbours 1 Sc at 2.48 Å, 3 Cu at 2.52 Å, 1 Hg at 2.59 Å
Volume 200.5 Å³ per formula unit, formation energy -5.50 eV per formula unit
Same arrangement of atoms: Cu3HgInSe4, CaCoCu3Se4, SrCoCu3Se4, RbCu3ZrSe4